## Crystal structures (calculated, machine-learned potential, ±3 kJ/mol per atom)

KMg14TiO16
Space group Pmmm (No. 47), 32 atoms in the conventional cell
Cell: a = 4.320 Å, b = 8.478 Å, c = 8.523 Å
K ×1 at 0.5000 0.0000 0.5000; neighbours 6 O at 2.16–2.35 Å
Mg ×1 at 0.5000 0.0000 0.0000; neighbours 6 O at 1.91–2.24 Å
Mg ×1 at 0.5000 0.5000 0.5000; neighbours 6 O at 1.91–2.18 Å
Mg ×2 at 0.0000 0.2446 0.0000; neighbours 6 O at 2.07–2.17 Å
Mg ×2 at 0.0000 0.2498 0.5000; neighbours 6 O at 2.12–2.17 Å
Mg ×2 at 0.0000 0.5000 0.7442; neighbours 6 O at 2.08–2.18 Å
Mg ×2 at 0.0000 0.0000 0.7492; neighbours 6 O at 2.12–2.17 Å
Mg ×4 at 0.5000 0.2474 0.7440; neighbours 6 O at 2.09–2.19 Å
Ti ×1 at 0.5000 0.5000 0.0000; neighbours 6 O at 1.99–2.16 Å
O ×2 at 0.5000 0.5000 0.7563; neighbours 1 Ti at 2.08 Å, 5 Mg at 2.14–2.18 Å
O ×2 at 0.5000 0.0000 0.7763; neighbours 5 Mg at 1.91–2.17 Å, 1 K at 2.35 Å
O ×4 at 0.0000 0.2514 0.7523; neighbours 6 Mg at 2.11–2.16 Å
O ×1 at 0.0000 0.5000 0.0000; neighbours 2 Ti at 2.16 Å, 4 Mg at 2.17 Å
O ×1 at 0.0000 0.0000 0.0000; neighbours 6 Mg at 2.07–2.16 Å
O ×1 at 0.0000 0.5000 0.5000; neighbours 6 Mg at 2.08–2.16 Å
O ×1 at 0.0000 0.0000 0.5000; neighbours 4 Mg at 2.12 Å, 2 K at 2.16 Å
O ×2 at 0.5000 0.2648 0.0000; neighbours 1 Ti at 1.99 Å, 5 Mg at 2.17–2.24 Å
O ×2 at 0.5000 0.2751 0.5000; neighbours 5 Mg at 1.91–2.17 Å, 1 K at 2.33 Å
Volume 312.2 Å³ per formula unit, formation energy -9023 kJ/mol

KMg30TiO32
Space group P4/mmm (No. 123), 64 atoms in the conventional cell
Cell: a = 8.462 Å, c = 8.442 Å
K ×1 at 0.5000 0.5000 0.5000; neighbours 6 O at 2.31 Å
Mg ×2 at 0.0000 0.5000 0.0000; neighbours 6 O at 2.07–2.12 Å
Mg ×2 at 0.0000 0.5000 0.5000; neighbours 6 O at 1.92–2.16 Å
Mg ×1 at 0.0000 0.0000 0.0000; neighbours 6 O at 2.10–2.11 Å
Mg ×1 at 0.0000 0.0000 0.5000; neighbours 6 O at 2.08–2.13 Å
Mg ×8 at 0.7562 0.5000 0.2523; neighbours 6 O at 2.06–2.18 Å
Mg ×8 at 0.7507 0.0000 0.2507; neighbours 6 O at 2.10–2.12 Å
Mg ×4 at 0.7516 0.7516 0.0000; neighbours 6 O at 2.10–2.13 Å
Mg ×4 at 0.7519 0.7519 0.5000; neighbours 6 O at 2.10–2.14 Å
Ti ×1 at 0.5000 0.5000 0.0000; neighbours 6 O at 1.90–2.13 Å
O ×4 at 0.5000 0.7515 0.0000; neighbours 5 Mg at 2.10–2.13 Å, 1 Ti at 2.13 Å
O ×4 at 0.5000 0.7734 0.5000; neighbours 5 Mg at 1.92–2.14 Å, 1 K at 2.31 Å
O ×4 at 0.0000 0.7506 0.0000; neighbours 6 Mg at 2.10–2.12 Å
O ×4 at 0.0000 0.7542 0.5000; neighbours 6 Mg at 2.08–2.15 Å
O ×8 at 0.7492 0.7492 0.2496; neighbours 6 Mg at 2.11–2.12 Å
O ×2 at 0.5000 0.5000 0.2252; neighbours 1 Ti at 1.90 Å, 4 Mg at 2.18 Å, 1 K at 2.32 Å
O ×4 at 0.0000 0.5000 0.2446; neighbours 6 Mg at 2.06–2.16 Å
O ×2 at 0.0000 0.0000 0.2482; neighbours 6 Mg at 2.10–2.13 Å
Volume 604.4 Å³ per formula unit, formation energy -18805 kJ/mol

---

## Crystal structure (±0.7 kcal/mol per atom)

K4MgV6O16
Space group P1 (No. 1), 27 atoms in the conventional cell
Cell: a = 5.252 Å, b = 8.873 Å, c = 8.973 Å, α = 95.75 °, β = 91.76 °, γ = 91.97 °
K ×1 at 0.1958 0.8180 0.6687; neighbours 9 O at 2.79–3.50 Å
K ×1 at 0.1440 0.4131 0.7324; neighbours 10 O at 2.59–3.54 Å
K ×1 at 0.2050 0.6540 0.1668; neighbours 9 O at 2.79–3.53 Å
K ×1 at 0.2042 0.1591 0.3145; neighbours 8 O at 2.77–3.52 Å
Mg ×1 at 0.1225 0.1651 0.9521; neighbours 5 O at 1.93–2.12 Å
V ×1 at 0.6472 0.6330 0.8647; neighbours 4 O at 1.64–1.77 Å
V ×1 at 0.6895 0.8597 0.3961; neighbours 4 O at 1.64–1.80 Å
V ×1 at 0.6544 0.3522 0.1032; neighbours 4 O at 1.71–1.90 Å
V ×1 at 0.5822 0.1538 0.6705; neighbours 4 O at 1.66–1.78 Å
V ×1 at 0.6415 0.9800 0.0502; neighbours 4 O at 1.73–1.93 Å
V ×1 at 0.6577 0.4921 0.4796; neighbours 5 O at 1.62–1.99 Å
O ×1 at 0.9662 0.4983 0.4832; neighbours 1 V at 1.62 Å, 4 K at 2.59–3.53 Å
O ×1 at 0.9697 0.9999 0.0468; neighbours 1 V at 1.73 Å, 1 Mg at 1.93 Å, 1 K at 2.88 Å
O ×1 at 0.6221 0.9751 0.5661; neighbours 2 V at 1.78–1.80 Å, 2 K at 2.82–3.50 Å
O ×1 at 0.5311 0.4896 0.9716; neighbours 2 V at 1.77–1.90 Å, 2 K at 2.82–2.92 Å
O ×1 at 0.8200 0.1918 0.7964; neighbours 1 V at 1.66 Å, 1 Mg at 2.12 Å, 1 K at 2.67 Å
O ×1 at 0.9753 0.3409 0.0813; neighbours 1 V at 1.71 Å, 1 Mg at 2.04 Å, 3 K at 3.01–3.40 Å
O ×1 at 0.9591 0.6489 0.8806; neighbours 1 V at 1.64 Å, 3 K at 2.60–2.83 Å
O ×1 at 0.0004 0.8581 0.3834; neighbours 1 V at 1.64 Å, 3 K at 2.79–2.97 Å
O ×1 at 0.5535 0.2953 0.5529; neighbours 2 V at 1.73–1.99 Å, 3 K at 2.89–3.53 Å
O ×1 at 0.5578 0.6831 0.4116; neighbours 2 V at 1.71–1.94 Å, 2 K at 2.82–3.20 Å
O ×1 at 0.5462 0.9284 0.2429; neighbours 2 V at 1.72–1.91 Å, 2 K at 2.81–2.98 Å
O ×1 at 0.5135 0.8042 0.9258; neighbours 2 V at 1.74–1.91 Å, 2 K at 2.82–3.12 Å
O ×1 at 0.4736 0.1701 0.0551; neighbours 2 V at 1.85–1.93 Å, 1 Mg at 2.03 Å, 1 K at 2.77 Å
O ×1 at 0.3058 0.1329 0.7571; neighbours 1 V at 1.68 Å, 1 Mg at 2.02 Å, 2 K at 2.68–2.86 Å
O ×1 at 0.5470 0.4062 0.2829; neighbours 2 V at 1.75–1.92 Å, 2 K at 2.83–3.12 Å
O ×1 at 0.5536 0.5830 0.6779; neighbours 2 V at 1.74–1.98 Å, 3 K at 2.67–3.54 Å
Volume 415.6 Å³ per formula unit, formation energy -1523 kcal/mol